Relaxed crystal structure (calculated, ±0.03 eV/atom)

Dy2Sn2O7
Space group Fd-3m (No. 227), 88 atoms in the conventional cell, origin choice 2
Cell: a = 10.354 Å
Dy ×16 at 0.0000 0.5000 0.5000
Sn ×16 at 0.0000 0.5000 0.0000
O ×8 at 0.8750 0.8750 0.8750
O ×48 at 0.8750 0.3750 0.6627
Volume 138.8 Å³ per formula unit, formation energy -2.944 eV/atom